# Relaxed crystal structure (computed, ±0.03 eV per atom)

K2NdN5O17
Space group Fdd2 (No. 43), 200 atoms in the conventional cell
Cell: a = 11.012 Å, b = 20.795 Å, c = 12.217 Å
K ×16 at 0.4531 0.6017 0.7555; neighbours 9 O at 2.64–3.28 Å
Nd ×8 at 0.5000 0.5000 0.2532; neighbours 12 O at 2.54–2.77 Å
N ×16 at 0.7401 0.5086 0.6911; neighbours 3 O at 1.22–1.28 Å
N ×16 at 0.4527 0.5762 0.4523; neighbours 3 O at 1.22–1.27 Å
N ×8 at 0.5000 0.5000 0.0038; neighbours 3 O at 1.23–1.26 Å
O ×16 at 0.3154 0.5504 0.1616; neighbours 1 N at 1.25 Å, 1 Nd at 2.55 Å
O ×16 at 0.7829 0.4577 0.7353; neighbours 1 N at 1.28 Å, 1 Nd at 2.56 Å, 1 K at 2.89 Å
O ×16 at 0.6308 0.5157 0.6794; neighbours 1 N at 1.22 Å, 2 K at 2.77–2.81 Å
O ×16 at 0.3696 0.5657 0.3831; neighbours 1 N at 1.27 Å, 1 Nd at 2.54 Å, 1 K at 2.92 Å
O ×16 at 0.5589 0.5602 0.4258; neighbours 1 N at 1.26 Å, 1 Nd at 2.54 Å
O ×16 at 0.4293 0.6010 0.5407; neighbours 1 N at 1.22 Å, 2 K at 2.64–2.71 Å
O ×16 at 0.9566 0.4536 0.5577; neighbours 1 N at 1.26 Å, 1 Nd at 2.62 Å, 1 K at 2.83 Å
O ×8 at 0.5000 0.5000 0.9034; neighbours 1 N at 1.23 Å, 2 K at 2.83 Å
O ×16 at 0.5298 0.6310 0.2221; neighbours 1 Nd at 2.77 Å, 1 K at 3.28 Å
Volume 349.7 Å³ per formula unit, formation energy -18.66 eV per formula unit

---

# Isostructural K2NdQ5, Q = Cl, Br and I, Pnma (No. 62) (±0.03 eV/atom)

{"compound": "K2NdCl5", "a (Å)": "12.559", "b (Å)": "8.651", "c (Å)": "7.876", "volume per formula unit (Å³)": "213.9", "Q–Nd distance (Å)": "2.74", "energy of formation (eV/atom)": "-2.523"}
{"compound": "K2NdBr5", "a (Å)": "13.158", "b (Å)": "9.073", "c (Å)": "8.304", "volume per formula unit (Å³)": "247.9", "Q–Nd distance (Å)": "2.90", "energy of formation (eV/atom)": "-2.136"}
{"compound": "K2NdI5", "a (Å)": "14.129", "b (Å)": "9.720", "c (Å)": "8.969", "volume per formula unit (Å³)": "307.9", "Q–Nd distance (Å)": "3.14", "energy of formation (eV/atom)": "-1.697"}